Relaxed crystal structures (calculated, from a machine-learned potential, ±0.05 eV per atom)

MgS2O7
Space group P-1 (No. 2), 20 atoms in the conventional cell
Cell: a = 4.880 Å, b = 6.921 Å, c = 8.192 Å, α = 92.45 °, β = 94.74 °, γ = 106.17 °
Mg ×1 at 0.0000 0.5000 0.0000
Mg ×1 at 0.5000 0.0000 0.5000
S ×2 at 0.5055 0.6451 0.7669
S ×2 at 0.1321 0.2514 0.6878
O ×2 at 0.7321 0.5582 0.8157
O ×2 at 0.3427 0.6811 0.8978
O ×2 at 0.5928 0.8109 0.6662
O ×2 at 0.2842 0.4783 0.6384
O ×2 at 0.8984 0.1917 0.5612
O ×2 at 0.3426 0.1430 0.6790
O ×2 at 0.0531 0.2713 0.8517
Volume 132.1 Å³ per formula unit, formation energy -19.08 eV per formula unit

TlSnPb2
Space group I4/mmm (No. 139), 8 atoms in the conventional cell
Cell: a = 4.949 Å, c = 9.295 Å
Tl ×2 at 0.0000 0.0000 0.0000
Sn ×2 at 0.0000 0.0000 0.5000
Pb ×4 at 0.5000 0.0000 0.2500
Volume 113.9 Å³ per formula unit, formation energy 0.14 eV per formula unit
Same arrangement of atoms: Cu2AuZn, NiPt2Ga, CuAu2In, Li2AgZn

Li12Ge7
Space group Pnma (No. 62), 152 atoms in the conventional cell
Cell: a = 8.603 Å, b = 19.871 Å, c = 14.470 Å
Li ×8 at 0.6241 0.1657 0.6599
Li ×8 at 0.8721 0.6464 0.3606
Li ×8 at 0.6111 0.1875 0.3443
Li ×8 at 0.8695 0.1135 0.2621
Li ×8 at 0.8705 0.0256 0.0660
Li ×4 at 0.8441 0.2500 0.8387
Li ×8 at 0.6568 0.1137 0.4954
Li ×8 at 0.8708 0.5319 0.2437
Li ×8 at 0.8588 0.1692 0.0291
Li ×8 at 0.5064 0.1261 0.0263
Li ×8 at 0.6317 0.1893 0.1624
Li ×4 at 0.8866 0.2500 0.6306
Li ×8 at 0.8677 0.0060 0.4325
Ge ×8 at 0.6171 0.0534 0.3362
Ge ×4 at 0.6093 0.2500 0.5145
Ge ×8 at 0.6235 0.6355 0.2483
Ge ×8 at 0.6302 0.5618 0.1100
Ge ×8 at 0.6213 0.0561 0.1656
Ge ×4 at 0.8703 0.2500 0.2554
Ge ×4 at 0.8642 0.2500 0.4295
Ge ×8 at 0.6076 0.5663 0.3907
Ge ×4 at 0.1227 0.2500 0.5101
Volume 309.2 Å³ per formula unit, formation energy -6.31 eV per formula unit

Gd4Co3Ga16
Space group P4/mmm (No. 123), 23 atoms in the conventional cell
Cell: a = 6.004 Å, c = 11.036 Å
Gd ×4 at 0.5000 0.0000 0.1939
Ga ×2 at 0.5000 0.5000 0.7803
Ga ×2 at 0.0000 0.0000 0.1963
Ga ×4 at 0.7808 0.7808 0.0000
Ga ×8 at 0.7500 0.7500 0.3847
Co ×1 at 0.5000 0.5000 0.0000
Co ×2 at 0.0000 0.5000 0.5000
Volume 397.8 Å³ per formula unit, formation energy -13.49 eV per formula unit
Same arrangement of atoms: Sm4Co3Ga16, Y4Co3Ga16